## Relaxed crystal structure (computed, ±1.5 kcal/mol per atom)

### Er4ThCN4
Space group I4/mmm (No. 139), 20 atoms in the conventional cell
Cell: a = 3.496 Å, c = 24.565 Å
Er ×4 at 0.0000 0.0000 0.8942
Er ×4 at 0.5000 0.5000 0.7983
Th ×2 at 0.0000 0.0000 0.5000
C ×2 at 0.0000 0.0000 0.0000
N ×4 at 0.5000 0.5000 0.8956
N ×4 at 0.0000 0.0000 0.7986
Volume 150.1 Å³ per formula unit, formation energy -366 kcal/mol
Same arrangement of atoms: Li4CoOF4, Cd4InAsTe4, CdIn4As4Te, LiNi4O4F

---

## Relaxed crystal structures (±0.7 kcal/mol per atom)

V2P3O12
Space group P2_1/c (No. 14), 68 atoms in the conventional cell
Cell: a = 8.200 Å, b = 8.413 Å, c = 14.067 Å, β = 124.88 °
V ×4 at 0.3704 0.5296 0.6171; neighbours 6 O at 1.84–1.96 Å
V ×4 at 0.8711 0.4686 0.1226; neighbours 6 O at 1.78–1.89 Å
P ×4 at 0.4591 0.2494 0.4915; neighbours 4 O at 1.51–1.54 Å
P ×4 at 0.7507 0.3812 0.8569; neighbours 4 O at 1.51–1.55 Å
P ×4 at 0.0300 0.1199 0.1407; neighbours 4 O at 1.50–1.56 Å
O ×4 at 0.8212 0.8849 0.8894; neighbours 1 P at 1.50 Å, 1 V at 1.95 Å
O ×4 at 0.5442 0.6806 0.6084; neighbours 1 P at 1.51 Å, 1 V at 1.96 Å
O ×4 at 0.3633 0.8640 0.4350; neighbours 1 P at 1.54 Å, 1 V at 1.83 Å
O ×4 at 0.0984 0.5822 0.1723; neighbours 1 P at 1.54 Å, 1 V at 1.84 Å
O ×4 at 0.4762 0.3723 0.5771; neighbours 1 P at 1.53 Å, 1 V at 1.84 Å
O ×4 at 0.7157 0.1991 0.8405; neighbours 1 P at 1.55 Å, 1 V at 1.84 Å
O ×4 at 0.8455 0.4193 0.9836; neighbours 1 P at 1.52 Å, 1 V at 1.89 Å
O ×4 at 0.0217 0.2847 0.1847; neighbours 1 P at 1.54 Å, 1 V at 1.86 Å
O ×4 at 0.1040 0.0055 0.2454; neighbours 1 P at 1.56 Å, 1 V at 1.78 Å
O ×4 at 0.2676 0.1569 0.4449; neighbours 1 P at 1.52 Å, 1 V at 1.86 Å
O ×4 at 0.5620 0.4740 0.7790; neighbours 1 P at 1.51 Å, 1 V at 1.94 Å
O ×4 at 0.8223 0.0688 0.0458; neighbours 1 P at 1.51 Å, 1 V at 1.93 Å
Volume 199.0 Å³ per formula unit, formation energy -935 kcal/mol

---

IrAsSe
Space group P2_13 (No. 198), 12 atoms in the conventional cell
Cell: a = 5.923 Å
As ×4 at 0.6197 0.3803 0.8803; neighbours 1 Se at 2.43 Å, 3 Ir at 2.44 Å
Ir ×4 at 0.0039 0.9961 0.4961; neighbours 3 As at 2.44 Å, 3 Se at 2.49 Å
Se ×4 at 0.3829 0.6171 0.1171; neighbours 1 As at 2.43 Å, 3 Ir at 2.49 Å
Volume 51.9 Å³ per formula unit, formation energy -43 kcal/mol